Crystal structures (computed, from a machine-learned potential, ±3 kJ/mol per atom)

MgCu2FeSnS4
Space group P1 (No. 1), 9 atoms in the conventional cell
Cell: a = 5.486 Å, b = 5.714 Å, c = 6.512 Å, α = 75.20 °, β = 76.24 °, γ = 86.21 °
Mg ×1 at 0.0230 0.0300 0.4583; neighbours 4 S at 2.40–2.56 Å
Fe ×1 at 0.0185 0.5119 0.5321; neighbours 4 S at 2.31–2.41 Å
Cu ×1 at 0.5102 0.0176 0.5147; neighbours 4 S at 2.31–2.49 Å
Cu ×1 at 0.3536 0.3579 0.9496; neighbours 3 S at 2.29–2.39 Å
Sn ×1 at 0.0467 0.0287 0.9546; neighbours 3 S at 2.51–2.56 Å
S ×1 at 0.3337 0.3430 0.3076; neighbours 2 Cu at 2.29–2.31 Å, 1 Fe at 2.31 Å, 1 Mg at 2.40 Å
S ×1 at 0.7157 0.2041 0.7366; neighbours 2 Cu at 2.39–2.49 Å, 1 Fe at 2.40 Å, 1 Mg at 2.52 Å, 1 Sn at 2.56 Å
S ×1 at 0.7882 0.7919 0.3106; neighbours 1 Cu at 2.32 Å, 1 Fe at 2.38 Å, 1 Mg at 2.43 Å, 1 Sn at 2.51 Å
S ×1 at 0.2104 0.7149 0.7359; neighbours 2 Cu at 2.36–2.40 Å, 1 Fe at 2.41 Å, 1 Sn at 2.56 Å, 1 Mg at 2.56 Å
Volume 191.7 Å³ per formula unit, formation energy -464 kJ/mol

---

MgCu6Fe2SnS8
Space group P-4m2 (No. 115), 18 atoms in the conventional cell
Cell: a = 7.569 Å, c = 5.719 Å
Mg ×1 at 0.5000 0.5000 0.5000; neighbours 4 S at 2.42 Å
Fe ×1 at 0.0000 0.0000 0.5000; neighbours 4 S at 2.36 Å
Fe ×1 at 0.0000 0.0000 0.0000; neighbours 4 S at 2.36 Å
Cu ×4 at 0.7569 0.2431 0.5000; neighbours 4 S at 2.33–2.40 Å
Cu ×2 at 0.0000 0.5000 0.0238; neighbours 4 S at 2.31–2.41 Å
Sn ×1 at 0.5000 0.5000 0.0000; neighbours 4 S at 2.44 Å
S ×4 at 0.7594 0.5000 0.7466; neighbours 3 Cu at 2.40 Å, 1 Mg at 2.42 Å, 1 Sn at 2.44 Å
S ×4 at 0.2478 0.0000 0.7497; neighbours 3 Cu at 2.31–2.33 Å, 2 Fe at 2.36 Å
Volume 327.6 Å³ per formula unit, formation energy -745 kJ/mol

---

MgCu2FeSnS4
Space group P-42m (No. 111), 9 atoms in the conventional cell
Cell: a = 5.774 Å, c = 5.865 Å
Mg ×1 at 0.0000 0.0000 0.5000; neighbours 4 S at 2.34 Å
Fe ×1 at 0.0000 0.0000 0.0000; neighbours 4 S at 2.43 Å
Cu ×2 at 0.5000 0.0000 0.5000; neighbours 4 S at 2.47 Å
Sn ×1 at 0.5000 0.5000 0.0000; neighbours 4 S at 2.69 Å
S ×4 at 0.7696 0.7696 0.2634; neighbours 1 Mg at 2.34 Å, 1 Fe at 2.43 Å, 2 Cu at 2.47 Å, 1 Sn at 2.69 Å
Volume 195.5 Å³ per formula unit, formation energy -411 kJ/mol

---

CuMn3Fe8O16
Space group R3m (No. 160), 84 atoms in the conventional cell
Cell: a = 5.984 Å, c = 29.309 Å
Mn ×3 at 0.3333 0.6667 0.4793; neighbours 4 O at 2.02 Å
Mn ×3 at 0.6667 0.3333 0.5211; neighbours 4 O at 2.01 Å
Mn ×3 at 0.3333 0.6667 0.3540; neighbours 4 O at 2.01 Å
Fe ×3 at 0.3333 0.6667 0.6664; neighbours 6 O at 2.02 Å
Fe ×3 at 0.0000 0.0000 0.5001; neighbours 6 O at 2.01 Å
Fe ×9 at 0.1666 0.3333 0.5840; neighbours 6 O at 2.01–2.03 Å
Fe ×9 at 0.8337 0.6674 0.4161; neighbours 6 O at 2.01–2.03 Å
Cu ×3 at 0.6667 0.3333 0.6459; neighbours 4 O at 1.98 Å
O ×3 at 0.3333 0.6667 0.5482; neighbours 1 Mn at 2.02 Å, 3 Fe at 2.02 Å
O ×3 at 0.0000 0.0000 0.3800; neighbours 1 Cu at 1.98 Å, 3 Fe at 2.02 Å
O ×9 at 0.4857 0.9715 0.6234; neighbours 1 Cu at 1.99 Å, 3 Fe at 2.02 Å
O ×9 at 0.1502 0.3004 0.4560; neighbours 1 Mn at 2.02 Å, 3 Fe at 2.02 Å
O ×3 at 0.0000 0.0000 0.6189; neighbours 1 Mn at 2.01 Å, 3 Fe at 2.01 Å
O ×3 at 0.6667 0.3333 0.4521; neighbours 1 Mn at 2.02 Å, 3 Fe at 2.03 Å
O ×9 at 0.8500 0.7000 0.5437; neighbours 1 Mn at 2.01 Å, 3 Fe at 2.01 Å
O ×9 at 0.5162 0.0324 0.3771; neighbours 3 Fe at 2.01 Å, 1 Mn at 2.01 Å
Volume 303.0 Å³ per formula unit, formation energy -4688 kJ/mol
Same arrangement of atoms: Cd3CuCr8S16, CuMn3Cr8S16, Co3NiCr8S16, Zn3CdAl8S16

---

CuMn2Fe3P6O24
Space group P1 (No. 1), 36 atoms in the conventional cell
Cell: a = 8.141 Å, b = 8.151 Å, c = 8.471 Å, α = 118.20 °, β = 93.04 °, γ = 116.95 °
Mn ×1 at 0.9984 0.9961 0.9971; neighbours 6 O at 1.94–2.29 Å
Mn ×1 at 0.5003 0.9996 0.4994; neighbours 6 O at 1.94–2.25 Å
Fe ×1 at 0.8614 0.2965 0.1585; neighbours 6 O at 1.87–2.19 Å
Fe ×1 at 0.6370 0.6974 0.3384; neighbours 6 O at 1.89–2.21 Å
Fe ×1 at 0.3625 0.3018 0.6613; neighbours 6 O at 1.87–2.21 Å
Cu ×1 at 0.1371 0.7044 0.8406; neighbours 6 O at 1.89–2.16 Å
P ×1 at 0.9544 0.2071 0.7496; neighbours 4 O at 1.50–1.57 Å
P ×1 at 0.5561 0.7888 0.0329; neighbours 4 O at 1.49–1.58 Å
P ×1 at 0.2554 0.5287 0.4696; neighbours 4 O at 1.50–1.57 Å
P ×1 at 0.7462 0.4734 0.5346; neighbours 4 O at 1.50–1.57 Å
P ×1 at 0.4392 0.2067 0.9639; neighbours 4 O at 1.50–1.57 Å
P ×1 at 0.0474 0.7943 0.2484; neighbours 4 O at 1.50–1.56 Å
O ×1 at 0.8900 0.8222 0.3188; neighbours 1 P at 1.51 Å, 1 Fe at 1.90 Å
O ×1 at 0.6619 0.5671 0.4647; neighbours 1 P at 1.51 Å, 1 Fe at 1.89 Å
O ×1 at 0.9460 0.1608 0.9098; neighbours 1 P at 1.57 Å, 1 Mn at 1.99 Å, 1 Fe at 2.19 Å
O ×1 at 0.4534 0.4189 0.1041; neighbours 1 P at 1.51 Å, 1 Fe at 1.92 Å
O ×1 at 0.9909 0.4318 0.8201; neighbours 1 P at 1.50 Å, 1 Cu at 1.90 Å
O ×1 at 0.7470 0.0317 0.5914; neighbours 1 P at 1.57 Å, 1 Mn at 1.97 Å, 1 Fe at 2.21 Å
O ×1 at 0.7643 0.9698 0.0568; neighbours 1 P at 1.58 Å, 1 Mn at 1.94 Å, 1 Fe at 2.08 Å
O ×1 at 0.5650 0.8390 0.2339; neighbours 1 P at 1.54 Å, 1 Fe at 2.00 Å, 1 Mn at 2.24 Å
O ×1 at 0.8215 0.3528 0.3955; neighbours 1 P at 1.50 Å, 1 Fe at 1.92 Å
O ×1 at 0.4098 0.7053 0.4383; neighbours 1 P at 1.57 Å, 1 Mn at 1.94 Å, 1 Fe at 2.09 Å
O ×1 at 0.8974 0.6702 0.7344; neighbours 1 P at 1.54 Å, 1 Cu at 1.94 Å, 1 Mn at 2.22 Å
O ×1 at 0.6061 0.1997 0.0379; neighbours 1 P at 1.50 Å, 1 Fe at 1.87 Å
O ×1 at 0.3954 0.8043 0.9619; neighbours 1 P at 1.49 Å, 1 Cu at 1.89 Å
O ×1 at 0.1051 0.3300 0.2711; neighbours 1 P at 1.54 Å, 1 Fe at 2.00 Å, 1 Mn at 2.29 Å
O ×1 at 0.5891 0.2944 0.5611; neighbours 1 P at 1.57 Å, 1 Mn at 1.94 Å, 1 Fe at 2.08 Å
O ×1 at 0.1830 0.6572 0.6084; neighbours 1 P at 1.52 Å, 1 Cu at 1.91 Å
O ×1 at 0.4343 0.1593 0.7651; neighbours 1 P at 1.53 Å, 1 Fe at 2.00 Å, 1 Mn at 2.25 Å
O ×1 at 0.2330 0.0228 0.9378; neighbours 1 P at 1.57 Å, 1 Mn at 1.94 Å, 1 Cu at 2.02 Å
O ×1 at 0.2530 0.9681 0.4077; neighbours 1 P at 1.56 Å, 1 Mn at 1.98 Å, 1 Fe at 2.21 Å
O ×1 at 0.0098 0.5692 0.1795; neighbours 1 P at 1.50 Å, 1 Fe at 1.90 Å
O ×1 at 0.5406 0.5739 0.8980; neighbours 1 P at 1.51 Å, 1 Fe at 1.90 Å
O ×1 at 0.0563 0.8389 0.0880; neighbours 1 P at 1.56 Å, 1 Mn at 1.97 Å, 1 Cu at 2.16 Å
O ×1 at 0.3437 0.4435 0.5464; neighbours 1 P at 1.50 Å, 1 Fe at 1.87 Å
O ×1 at 0.1082 0.1743 0.6753; neighbours 1 P at 1.50 Å, 1 Fe at 1.89 Å
Volume 415.3 Å³ per formula unit, formation energy -7288 kJ/mol

---

Cu8FeSb3N6S13
Space group P1 (No. 1), 62 atoms in the conventional cell
Cell: a = 11.958 Å, b = 11.995 Å, c = 12.063 Å, α = 119.65 °, β = 119.52 °, γ = 90.20 °
Fe: neighbours 6 N at 1.60–2.46 Å
Cu: neighbours 3 to 4 S at 2.25–2.67 Å, 0 to 1 N at 1.80–2.05 Å
Sb: neighbours 4 S at 2.35–2.37 Å
S: neighbours 2 to 6 Cu at 2.25–2.67 Å, 0 to 1 Sb at 2.35–2.37 Å
N: neighbours 1 Fe at 1.60–2.46 Å, 0 to 1 Cu at 1.80–2.05 Å, 0 to 3 N at 1.39–1.52 Å
Volume 618.3 Å³ per formula unit, formation energy 803 kJ/mol